Polymorphs of TaF5 (calculated, ±7 meV/atom)

a) C2/m, 83.1 Å³ per formula unit, energy above the lowest 0 meV/atom
   Ta: 6 F at 1.83–2.07 Å
   F: 1 to 2 Ta at 1.83–2.07 Å
b) P-1, 87.4 Å³ per formula unit, energy above the lowest 76 meV/atom
   Ta: 6 F at 1.85–2.04 Å
   F: 1 to 2 Ta at 1.85–2.04 Å
c) C2, 86.5 Å³ per formula unit, energy above the lowest 71 meV/atom
   Ta: 6 F at 1.85–2.03 Å
   F: 1 to 2 Ta at 1.85–2.03 Å

Polymorphs of TaMoS4

A) Cm, 109.0 Å³ per formula unit, energy above the lowest 0 meV/atom; a = 12.120 Å, b = 3.240 Å, c = 5.618 Å, β = 99.0 °
   Ta (0.250, 0.000, 0.087): 6 S at 2.44–2.45 Å
   Mo (0.250, 0.500, 0.581): 6 S at 2.42 Å
   S (0.119, 0.500, 0.209): 1 Mo at 2.42 Å, 2 Ta at 2.44 Å
   S (0.122, 0.000, 0.703): 2 Mo at 2.42 Å, 1 Ta at 2.45 Å
   S (0.378, 0.000, 0.789): 2 Mo at 2.42 Å, 1 Ta at 2.45 Å
   S (0.381, 0.500, 0.297): 1 Mo at 2.42 Å, 2 Ta at 2.44 Å
B) Pm, 108.9 Å³ per formula unit, energy above the lowest 0 meV/atom; a = 5.619 Å, b = 3.240 Å, c = 6.269 Å, β = 107.3 °
   Ta (0.663, 0.000, 0.500): 6 S at 2.44–2.45 Å
   Mo (0.169, 0.500, 0.500): 6 S at 2.42 Å
   S (0.410, 0.500, 0.239): 1 Mo at 2.42 Å, 2 Ta at 2.44 Å
   S (0.919, 0.000, 0.244): 2 Mo at 2.42 Å, 1 Ta at 2.45 Å
   S (0.584, 0.500, 0.762): 1 Mo at 2.42 Å, 2 Ta at 2.44 Å
   S (0.089, 0.000, 0.756): 2 Mo at 2.42 Å, 1 Ta at 2.45 Å

Polymorphs of TaN (±1.3 kJ/mol)

1) P1, 24.3 Å³ per formula unit, relative energy 105.0 kJ/mol; a = 10.411 Å, b = 10.556 Å, c = 11.054 Å, α = 91.7 °, β = 92.2 °, γ = 90.3 °
   Ta: 2 to 7 N at 1.96–3.00 Å, 0 to 4 Ta at 2.65–2.89 Å
   N: 3 to 6 Ta at 1.96–3.00 Å, 0 to 1 N at 1.47 Å

2) Pm-3m, 20.2 Å³ per formula unit, relative energy 156.1 kJ/mol; a = 2.724 Å
   Ta: 8 N at 2.36 Å, 6 Ta at 2.72 Å
   N: 8 Ta at 2.36 Å

3) P1, 24.7 Å³ per formula unit, relative energy 104.1 kJ/mol; a = 10.581 Å, b = 10.800 Å, c = 10.838 Å, α = 87.5 °, β = 85.3 °, γ = 89.4 °
   Ta: 3 to 8 N at 1.93–3.00 Å, 0 to 4 Ta at 2.76–2.90 Å
   N: 4 to 6 Ta at 1.93–3.00 Å

4) P-62m, 22.5 Å³ per formula unit, relative energy 1.9 kJ/mol; a = 5.186 Å, c = 2.904 Å
   Ta: 3 to 6 N at 2.04–2.16 Å
   N: 5 Ta at 2.04–2.16 Å

5) P6_3/mmc, 21.4 Å³ per formula unit, relative energy 50.4 kJ/mol; a = 2.905 Å, c = 5.847 Å
   Ta: 6 N at 2.22 Å
   N: 6 Ta at 2.22 Å

6) P-6m2, 21.4 Å³ per formula unit, relative energy 0.0 kJ/mol; a = 2.928 Å, c = 2.877 Å
   Ta: 6 N at 2.22 Å, 2 Ta at 2.88 Å
   N: 6 Ta at 2.22 Å

7) P1, 24.2 Å³ per formula unit, relative energy 98.2 kJ/mol; a = 10.261 Å, b = 10.767 Å, c = 11.179 Å, α = 89.9 °, β = 87.2 °, γ = 79.3 °
   Ta: 2 to 7 N at 1.91–3.00 Å, 0 to 5 Ta at 2.74–2.90 Å
   N: 3 to 6 Ta at 1.91–3.00 Å

8) P1, 25.5 Å³ per formula unit, relative energy 107.2 kJ/mol; a = 10.695 Å, b = 10.839 Å, c = 11.126 Å, α = 86.1 °, β = 89.2 °, γ = 82.3 °
   Ta: 2 to 7 N at 1.87–2.97 Å, 0 to 4 Ta at 2.64–2.89 Å
   N: 3 to 6 Ta at 1.87–2.97 Å

Polymorphs of TaN2 (±7 meV/atom)

A) P1, 37.1 Å³ per formula unit, energy above the lowest 0 meV/atom; a = 5.301 Å, b = 5.337 Å, c = 5.517 Å, α = 100.1 °, β = 102.5 °, γ = 95.4 °
   Ta: 6 to 7 N at 1.92–2.99 Å
   N: 0 to 1 N at 1.23 Å, 2 to 4 Ta at 1.92–2.99 Å

B) P6_3/mmc, 31.0 Å³ per formula unit, energy above the lowest 270 meV/atom; a = 3.047 Å, c = 7.707 Å
   Ta: 6 N at 2.14 Å
   N: 1 N at 1.42 Å, 3 Ta at 2.14 Å

C) P6/mmm, 35.7 Å³ per formula unit, energy above the lowest 742 meV/atom; a = 5.458 Å, c = 2.765 Å
   Ta: 6 N at 2.10 Å, 2 Ta at 2.77 Å
   N: 0 to 4 Ta at 2.10 Å

D) P-6m2, 31.0 Å³ per formula unit, energy above the lowest 252 meV/atom; a = 3.066 Å, c = 3.806 Å
   Ta: 6 N at 2.14 Å
   N: 1 N at 1.41 Å, 3 Ta at 2.14 Å

Polymorphs of TaNF6 (±5 kJ/mol)

A) P1, 128.2 Å³ per formula unit, relative energy 5.5 kJ/mol
   Ta: 5 F at 1.82–1.87 Å
   N: 1 F at 1.33 Å
   F: 1 Ta at 1.85 Å
   F: 1 Ta at 1.87 Å
   F: 1 N at 1.33 Å
   F: 1 Ta at 1.87 Å
   F: 1 Ta at 1.85 Å
   F: 1 Ta at 1.82 Å

B) P1, 125.7 Å³ per formula unit, relative energy 0.0 kJ/mol
   Ta: 6 F at 1.81–2.59 Å
   N: 1 F at 1.34 Å
   F: 1 N at 1.34 Å, 1 Ta at 2.59 Å
   F: 1 Ta at 1.87 Å
   F: 1 Ta at 1.86 Å
   F: 1 Ta at 1.81 Å
   F: 1 Ta at 1.87 Å
   F: 1 Ta at 1.86 Å

Polymorphs of TaNS (±7 meV/atom)

1) P2_1/c, 40.0 Å³ per formula unit, relative energy 41 meV/atom
   Ta: 4 N at 2.08–2.21 Å, 4 S at 2.49–3.11 Å
   S: 4 Ta at 2.49–3.11 Å
   N: 4 Ta at 2.08–2.21 Å

2) P4/nmm, 37.8 Å³ per formula unit, relative energy 0 meV/atom
   Ta: 4 N at 2.10 Å, 5 S at 2.63–2.76 Å
   S: 5 Ta at 2.63–2.76 Å
   N: 4 Ta at 2.10 Å